# Crystal structures (calculated, machine-learned potential, ±5 kJ/mol per atom)

### K3Al
Space group Pm-3m (No. 221), 4 atoms in the conventional cell
Cell: a = 5.687 Å
K ×3 at 0.0000 0.5000 0.5000
Al ×1 at 0.0000 0.0000 0.0000
Volume 184.0 Å³ per formula unit, formation energy 120 kJ/mol

### KLi4AlO4
Space group P2_1/c (No. 14), 80 atoms in the conventional cell
Cell: a = 5.497 Å, b = 15.265 Å, c = 10.955 Å, β = 109.57 °
K ×4 at 0.0930 0.2027 0.2269
K ×4 at 0.4512 0.5731 0.3323
Li ×4 at 0.4390 0.0771 0.4575
Li ×4 at 0.4105 0.3770 0.2289
Li ×4 at 0.1711 0.3797 0.3725
Li ×4 at 0.2872 0.8386 0.3742
Li ×4 at 0.0291 0.6536 0.0075
Li ×4 at 0.1881 0.0206 0.5767
Li ×4 at 0.1416 0.5661 0.5227
Li ×4 at 0.6085 0.7613 0.9777
Al ×4 at 0.6886 0.2733 0.3799
Al ×4 at 0.8834 0.0163 0.7032
O ×4 at 0.0491 0.3899 0.1751
O ×4 at 0.5369 0.1337 0.9212
O ×4 at 0.9720 0.7154 0.5512
O ×4 at 0.4032 0.6813 0.0504
O ×4 at 0.5653 0.2626 0.2093
O ×4 at 0.9998 0.0037 0.1317
O ×4 at 0.0587 0.0640 0.3984
O ×4 at 0.4522 0.5364 0.8605
Volume 108.3 Å³ per formula unit, formation energy -2338 kJ/mol

### KMg6Al
Space group Amm2 (No. 38), 16 atoms in the conventional cell
Cell: a = 4.994 Å, b = 7.522 Å, c = 10.696 Å
K ×2 at 0.5000 0.5000 0.8833
Mg ×4 at 0.5000 0.2140 0.1087
Mg ×4 at 0.0000 0.2023 0.8962
Mg ×2 at 0.0000 0.5000 0.1347
Mg ×2 at 0.0000 0.5000 0.6599
Al ×2 at 0.5000 0.5000 0.3178
Volume 200.9 Å³ per formula unit, formation energy 137 kJ/mol

### KMg6Al
Space group Amm2 (No. 38), 16 atoms in the conventional cell
Cell: a = 5.141 Å, b = 6.744 Å, c = 11.647 Å
K ×2 at 0.5000 0.5000 0.1683
Mg ×4 at 0.0000 0.2295 0.0752
Mg ×2 at 0.0000 0.5000 0.8327
Mg ×4 at 0.5000 0.2393 0.9166
Mg ×2 at 0.5000 0.5000 0.6649
Al ×2 at 0.0000 0.5000 0.3504
Volume 201.9 Å³ per formula unit, formation energy 148 kJ/mol

### KMg14Al
Space group Amm2 (No. 38), 32 atoms in the conventional cell
Cell: a = 10.416 Å, b = 6.538 Å, c = 11.191 Å
K ×2 at 0.5000 0.0000 0.6682
Mg ×2 at 0.0000 0.5000 0.6680
Mg ×2 at 0.0000 0.0000 0.6653
Mg ×4 at 0.5000 0.2410 0.9205
Mg ×4 at 0.0000 0.2555 0.9158
Mg ×8 at 0.2433 0.2428 0.0829
Mg ×4 at 0.2629 0.5000 0.8317
Mg ×4 at 0.2371 0.0000 0.8380
Al ×2 at 0.5000 0.5000 0.6552
Volume 381.0 Å³ per formula unit, formation energy 156 kJ/mol

### KMg14AlO16
Space group Pmmm (No. 47), 32 atoms in the conventional cell
Cell: a = 4.306 Å, b = 8.392 Å, c = 8.472 Å
K ×1 at 0.0000 0.5000 0.5000
Mg ×1 at 0.0000 0.0000 0.0000
Mg ×1 at 0.0000 0.5000 0.0000
Mg ×2 at 0.5000 0.7479 0.5000
Mg ×2 at 0.5000 0.7486 0.0000
Mg ×2 at 0.5000 0.0000 0.2500
Mg ×2 at 0.5000 0.5000 0.2478
Mg ×4 at 0.0000 0.7480 0.2468
Al ×1 at 0.0000 0.0000 0.5000
O ×2 at 0.0000 0.0000 0.2624
O ×2 at 0.0000 0.5000 0.2257
O ×4 at 0.5000 0.7516 0.2508
O ×1 at 0.5000 0.0000 0.5000
O ×1 at 0.5000 0.5000 0.5000
O ×1 at 0.5000 0.0000 0.0000
O ×1 at 0.5000 0.5000 0.0000
O ×2 at 0.0000 0.7868 0.5000
O ×2 at 0.0000 0.7590 0.0000
Volume 306.1 Å³ per formula unit, formation energy -9152 kJ/mol